# Relaxed crystal structures (calculated, ±1.2 kcal/mol per atom)

### Li4V3P8O29
Space group P1 (No. 1), 88 atoms in the conventional cell
Cell: a = 9.502 Å, b = 9.531 Å, c = 14.219 Å, α = 87.51 °, β = 88.51 °, γ = 60.27 °
Li: neighbours 4 O at 1.84–2.29 Å
V: neighbours 6 O at 1.74–2.00 Å
P: neighbours 4 O at 1.46–1.62 Å
O: neighbours 1 to 2 P at 1.46–1.62 Å, 0 to 2 Li at 1.84–2.29 Å, 0 to 1 V at 1.74–2.00 Å
Volume 558.6 Å³ per formula unit, formation energy -2450 kcal/mol

### MgSb2O4
Space group P1 (No. 1), 42 atoms in the conventional cell
Cell: a = 6.396 Å, b = 7.084 Å, c = 16.636 Å, α = 90.30 °, β = 91.75 °, γ = 115.49 °
Mg ×1; neighbours 5 O at 1.97–2.54 Å
Mg ×1; neighbours 4 O at 1.95–2.04 Å
Mg ×1; neighbours 4 O at 1.92–2.13 Å
Mg ×1; neighbours 5 O at 1.97–2.48 Å
Mg ×1; neighbours 4 O at 1.93–1.97 Å
Mg ×1; neighbours 5 O at 1.96–2.19 Å
Sb ×1; neighbours 3 O at 1.92–2.00 Å
Sb ×1; neighbours 3 O at 1.92–2.00 Å
Sb ×1; neighbours 3 O at 1.93–1.98 Å
Sb ×1; neighbours 3 O at 1.89–2.07 Å
Sb ×1; neighbours 3 O at 1.92–2.01 Å
Sb ×1; neighbours 3 O at 1.94–2.01 Å
Sb ×1; neighbours 3 O at 1.92–1.99 Å
Sb ×1; neighbours 4 O at 1.99–2.44 Å
Sb ×1; neighbours 3 O at 1.95–2.04 Å
Sb ×1; neighbours 3 O at 1.95–2.01 Å
Sb ×1; neighbours 3 O at 1.92–2.01 Å
Sb ×1; neighbours 3 O at 1.90–2.06 Å
O ×1; neighbours 1 Sb at 1.95 Å, 2 Mg at 2.07–2.13 Å
O ×1; neighbours 1 Sb at 1.92 Å, 1 Mg at 1.92 Å
O ×1; neighbours 1 Sb at 1.93 Å, 2 Mg at 2.01–2.03 Å
O ×1; neighbours 1 Sb at 1.92 Å, 1 Mg at 1.97 Å
O ×1; neighbours 1 Sb at 1.96 Å, 2 Mg at 1.97–2.00 Å
O ×1; neighbours 1 Sb at 1.89 Å, 1 Mg at 1.95 Å
O ×1; neighbours 2 Sb at 1.95–2.00 Å
O ×1; neighbours 2 Sb at 2.04 Å, 1 Mg at 2.04 Å
O ×1; neighbours 1 Sb at 1.92 Å, 2 Mg at 1.94 Å
O ×1; neighbours 1 Mg at 1.97 Å, 2 Sb at 2.00–2.07 Å
O ×1; neighbours 2 Sb at 1.96–2.00 Å
O ×1; neighbours 2 Sb at 1.95–2.00 Å, 1 Mg at 2.54 Å
O ×1; neighbours 2 Sb at 1.94–2.44 Å, 1 Mg at 1.97 Å
O ×1; neighbours 2 Sb at 2.01 Å, 1 Mg at 2.48 Å
O ×1; neighbours 1 Sb at 1.92 Å, 2 Mg at 1.93–2.11 Å
O ×1; neighbours 2 Sb at 1.97–2.01 Å, 1 Mg at 2.11 Å
O ×1; neighbours 1 Sb at 1.95 Å, 2 Mg at 2.13–2.17 Å
O ×1; neighbours 2 Sb at 1.96–1.99 Å
O ×1; neighbours 2 Sb at 1.99–2.01 Å, 1 Mg at 2.04 Å
O ×1; neighbours 1 Sb at 1.92 Å, 2 Mg at 1.94–1.97 Å
O ×1; neighbours 2 Sb at 1.96 Å
O ×1; neighbours 1 Sb at 1.90 Å, 1 Mg at 1.96 Å
O ×1; neighbours 2 Sb at 1.96–1.99 Å, 1 Mg at 2.19 Å
O ×1; neighbours 2 Sb at 2.04–2.06 Å, 1 Mg at 2.07 Å
Volume 113.3 Å³ per formula unit, formation energy -294 kcal/mol

### Rb2AuSbBr6
Space group Fm-3m (No. 225), 40 atoms in the conventional cell
Cell: a = 11.000 Å
Rb ×8; neighbours 12 Br at 3.89 Å
Sb ×4; neighbours 6 Br at 2.76 Å
Au ×4; neighbours 6 Br at 2.74 Å
Br ×24; neighbours 1 Au at 2.74 Å, 1 Sb at 2.76 Å, 4 Rb at 3.89 Å
Volume 332.8 Å³ per formula unit, formation energy -234 kcal/mol

### Na2CaInPS2O12
Space group Cc (No. 9), 228 atoms in the conventional cell
Cell: a = 15.538 Å, b = 8.959 Å, c = 22.383 Å, β = 91.64 °
Na ×4; neighbours 7 O at 2.28–2.66 Å
Na ×4; neighbours 7 O at 2.29–2.90 Å
Na ×4; neighbours 7 O at 2.33–2.64 Å
Na ×4; neighbours 6 O at 2.30–2.95 Å
Na ×4; neighbours 6 O at 2.38–2.79 Å
Na ×4; neighbours 6 O at 2.33–2.90 Å
Ca ×4; neighbours 6 O at 2.20–2.43 Å
Ca ×4; neighbours 6 O at 2.21–2.40 Å
Ca ×4; neighbours 6 O at 2.19–2.31 Å
In ×4; neighbours 6 O at 2.09–2.26 Å
In ×4; neighbours 6 O at 2.03–2.24 Å
In ×4; neighbours 6 O at 2.08–2.27 Å
P ×4; neighbours 4 O at 1.51–1.57 Å
P ×4; neighbours 4 O at 1.51–1.56 Å
P ×4; neighbours 4 O at 1.50–1.57 Å
S ×4; neighbours 4 O at 1.45–1.48 Å
S ×4; neighbours 4 O at 1.44–1.49 Å
S ×4; neighbours 4 O at 1.45–1.49 Å
S ×4; neighbours 4 O at 1.46–1.49 Å
S ×4; neighbours 4 O at 1.44–1.49 Å
S ×4; neighbours 4 O at 1.44–1.49 Å
O ×4; neighbours 1 P at 1.51 Å, 1 Ca at 2.23 Å, 1 Na at 2.33 Å
O ×4; neighbours 1 S at 1.45 Å, 1 Ca at 2.21 Å
O ×4; neighbours 1 S at 1.44 Å, 1 Ca at 2.23 Å
O ×4; neighbours 1 P at 1.57 Å, 1 In at 2.09 Å, 2 Na at 2.66 Å
O ×4; neighbours 1 S at 1.48 Å, 1 In at 2.14 Å
O ×4; neighbours 1 S at 1.48 Å, 1 In at 2.15 Å
O ×4; neighbours 1 S at 1.46 Å, 1 Ca at 2.26 Å, 1 Na at 2.85 Å
O ×4; neighbours 1 S at 1.47 Å, 1 Ca at 2.29 Å, 1 Na at 2.50 Å
O ×4; neighbours 1 P at 1.51 Å, 1 Ca at 2.21 Å, 1 Na at 2.28 Å
O ×4; neighbours 1 S at 1.47 Å, 1 In at 2.17 Å
O ×4; neighbours 1 P at 1.54 Å, 1 In at 2.03 Å
O ×4; neighbours 1 S at 1.49 Å, 1 In at 2.24 Å, 1 Na at 2.47 Å
O ×4; neighbours 1 S at 1.44 Å, 1 Ca at 2.24 Å
O ×4; neighbours 1 S at 1.44 Å, 1 Ca at 2.19 Å
O ×4; neighbours 1 P at 1.51 Å, 1 Ca at 2.25 Å, 1 Na at 2.30 Å
O ×4; neighbours 1 S at 1.49 Å, 1 In at 2.27 Å, 1 Na at 2.57 Å
O ×4; neighbours 1 P at 1.57 Å, 1 In at 2.08 Å, 1 Na at 2.48 Å
O ×4; neighbours 1 S at 1.48 Å, 1 In at 2.13 Å
O ×4; neighbours 1 S at 1.48 Å, 2 Na at 2.37–2.64 Å, 1 Ca at 2.43 Å
O ×4; neighbours 1 P at 1.50 Å, 1 Ca at 2.20 Å, 1 Na at 2.33 Å
O ×4; neighbours 1 S at 1.46 Å, 1 Ca at 2.30 Å, 2 Na at 2.64–2.95 Å
O ×4; neighbours 1 S at 1.49 Å, 1 In at 2.26 Å, 2 Na at 2.34–2.50 Å
O ×4; neighbours 1 S at 1.48 Å, 1 In at 2.18 Å, 1 Na at 2.70 Å
O ×4; neighbours 1 P at 1.56 Å, 1 In at 2.09 Å, 2 Na at 2.30–2.65 Å
O ×4; neighbours 1 P at 1.51 Å, 1 Ca at 2.24 Å, 1 Na at 2.38 Å
O ×4; neighbours 1 S at 1.47 Å, 1 Ca at 2.32 Å, 2 Na at 2.42–2.51 Å
O ×4; neighbours 1 S at 1.47 Å, 2 Na at 2.39–2.79 Å, 1 Ca at 2.40 Å
O ×4; neighbours 1 S at 1.48 Å, 1 In at 2.22 Å, 1 Na at 2.44 Å
O ×4; neighbours 1 S at 1.49 Å, 1 In at 2.24 Å, 2 Na at 2.38–2.41 Å
O ×4; neighbours 1 P at 1.56 Å, 1 In at 2.10 Å, 2 Na at 2.44 Å
O ×4; neighbours 1 S at 1.45 Å, 1 Ca at 2.29 Å, 1 Na at 2.40 Å
O ×4; neighbours 1 P at 1.53 Å, 1 Ca at 2.27 Å, 2 Na at 2.29–2.45 Å
O ×4; neighbours 1 S at 1.46 Å, 1 Ca at 2.31 Å, 1 Na at 2.90 Å
O ×4; neighbours 1 P at 1.56 Å, 1 In at 2.09 Å, 2 Na at 2.39–2.90 Å
O ×4; neighbours 1 S at 1.48 Å, 1 In at 2.20 Å, 1 Na at 2.38 Å
O ×4; neighbours 1 S at 1.49 Å, 1 In at 2.26 Å, 2 Na at 2.33–2.45 Å
Volume 259.5 Å³ per formula unit, formation energy -981 kcal/mol

### SrGa2Te4
Space group Cccm (No. 66), 28 atoms in the conventional cell
Cell: a = 6.710 Å, b = 11.537 Å, c = 11.590 Å
Sr ×4; neighbours 8 Te at 3.42–3.45 Å
Ga ×8; neighbours 4 Te at 2.61–2.66 Å
Te ×8; neighbours 2 Ga at 2.61–2.66 Å, 2 Sr at 3.42 Å
Te ×8; neighbours 2 Ga at 2.63 Å, 2 Sr at 3.45 Å
Volume 224.3 Å³ per formula unit, formation energy -145 kcal/mol

### Mg2Sn
Space group P6_3/mmc (No. 194), 6 atoms in the conventional cell
Cell: a = 4.973 Å, c = 6.254 Å
Mg ×2; neighbours 8 Mg at 3.13–3.27 Å, 6 Sn at 3.27 Å
Mg ×2; neighbours 5 Sn at 2.87–3.13 Å, 6 Mg at 3.27 Å
Sn ×2; neighbours 11 Mg at 2.87–3.27 Å
Volume 67.0 Å³ per formula unit, formation energy -10 kcal/mol

* * *

# Relaxed crystal structure (±0.7 kcal/mol per atom)

Be3Ni2Si3O12
Space group P2_1/c (No. 14), 80 atoms in the conventional cell
Cell: a = 7.839 Å, b = 7.547 Å, c = 15.494 Å, β = 119.60 °
Be ×4; neighbours 4 O at 1.58–1.67 Å
Be ×4; neighbours 4 O at 1.57–1.70 Å
Be ×4; neighbours 4 O at 1.56–1.75 Å
Si ×4; neighbours 4 O at 1.60–1.71 Å
Si ×4; neighbours 4 O at 1.59–1.70 Å
Si ×4; neighbours 4 O at 1.61–1.67 Å
Ni ×4; neighbours 6 O at 1.97–2.20 Å
Ni ×4; neighbours 6 O at 2.01–2.19 Å
O ×4; neighbours 1 Si at 1.60 Å, 1 Be at 1.60 Å, 1 Ni at 2.04 Å
O ×4; neighbours 1 Be at 1.59 Å, 1 Si at 1.60 Å, 1 Ni at 2.02 Å
O ×4; neighbours 1 Si at 1.59 Å, 1 Be at 1.60 Å, 1 Ni at 1.97 Å
O ×4; neighbours 1 Be at 1.57 Å, 1 Si at 1.63 Å, 1 Ni at 2.01 Å
O ×4; neighbours 1 Be at 1.58 Å, 1 Si at 1.64 Å, 1 Ni at 2.02 Å
O ×4; neighbours 1 Si at 1.67 Å, 1 Be at 1.68 Å, 2 Ni at 2.13–2.20 Å
O ×4; neighbours 1 Si at 1.60 Å, 1 Be at 1.62 Å, 1 Ni at 2.11 Å
O ×4; neighbours 1 Be at 1.70 Å, 1 Si at 1.71 Å
O ×4; neighbours 1 Be at 1.66 Å, 1 Si at 1.70 Å
O ×4; neighbours 1 Be at 1.56 Å, 1 Si at 1.61 Å
O ×4; neighbours 1 Si at 1.64 Å, 1 Be at 1.67 Å, 2 Ni at 2.09–2.19 Å
O ×4; neighbours 1 Si at 1.62 Å, 1 Be at 1.75 Å, 2 Ni at 2.06–2.20 Å
Volume 199.2 Å³ per formula unit, formation energy -1109 kcal/mol